Crystal structure (calculated, ±3 kJ/mol per atom)

### Li9Co5Mn2O16
Space group Cm (No. 8), 64 atoms in the conventional cell
Cell: a = 12.299 Å, b = 2.813 Å, c = 14.870 Å, β = 91.22 °
Li ×2 at 0.3014 0.0000 0.9293
Li ×2 at 0.4441 0.5000 0.8104
Li ×2 at 0.0641 0.5000 0.6945
Li ×2 at 0.1900 0.5000 0.0550
Li ×2 at 0.0632 0.0000 0.1831
Li ×2 at 0.4334 0.0000 0.3099
Li ×2 at 0.1871 0.0000 0.5718
Li ×2 at 0.3157 0.5000 0.4432
Li ×2 at 0.1269 0.5000 0.8721
Mn ×2 at 0.0037 0.0000 0.9977
Mn ×2 at 0.1248 0.0000 0.3755
Co ×2 at 0.2480 0.0000 0.7509
Co ×2 at 0.3760 0.5000 0.6247
Co ×2 at 0.0000 0.5000 0.4999
Co ×2 at 0.2498 0.5000 0.2508
Co ×2 at 0.3735 0.0000 0.1264
O ×2 at 0.4684 0.0000 0.9186
O ×2 at 0.1040 0.0000 0.7772
O ×2 at 0.2294 0.5000 0.6616
O ×2 at 0.3508 0.5000 0.0421
O ×2 at 0.2273 0.0000 0.1672
O ×2 at 0.0994 0.5000 0.2877
O ×2 at 0.3537 0.0000 0.5368
O ×2 at 0.4773 0.5000 0.4112
O ×2 at 0.1447 0.0000 0.9744
O ×2 at 0.2812 0.5000 0.8317
O ×2 at 0.3987 0.0000 0.7087
O ×2 at 0.0212 0.5000 0.0894
O ×2 at 0.3963 0.5000 0.2138
O ×2 at 0.2723 0.0000 0.3390
O ×2 at 0.0228 0.0000 0.5831
O ×2 at 0.1504 0.5000 0.4624
Volume 257.2 Å³ per formula unit, formation energy -5783 kJ/mol